## Reaction energies between solids at 0 K (computed, machine-learned potential)

2 ScCl3 + Gd2Se3 -> Sc2Se3 + 2 GdCl3   -35 ± 40 kJ/mol
3 ZnS + 2 AlF3 -> 3 ZnF2 + Al2S3   680 ± 30 kJ/mol
K2Se + 2 RbBr -> 2 KBr + Rb2Se   12 ± 20 kJ/mol
2 AgBr + BeSe -> Ag2Se + BeBr2   -5 ± 17 kJ/mol
3 BaS + 2 GaI3 -> 3 BaI2 + Ga2S3   -379 ± 30 kJ/mol
3 Li2S + Sc2Se3 -> 3 Li2Se + Sc2S3   -39 ± 40 kJ/mol
2 Na3N + 3 ZnI2 -> 6 NaI + Zn3N2   -1269 ± 60 kJ/mol
Cs2S + SrBr2 -> 2 CsBr + SrS   -209 ± 13 kJ/mol
2 Cs2Se + HfCl4 -> 4 CsCl + HfSe2   -469 ± 30 kJ/mol
3 ZnBr2 + 2 GaCl3 -> 3 ZnCl2 + 2 GaBr3   -1 ± 12 kJ/mol

* * *

3 Ag2Se + 2 LaN = 2 Ag3N + La2Se3   2.02 ± 0.4 eV
MgCl2 + SrTe = MgTe + SrCl2   −0.12 ± 0.15 eV
Rb2S + BeF2 = 2 RbF + BeS   0.14 ± 0.14 eV
2 ZnF2 + ZrTe2 = 2 ZnTe + ZrF4   −3.22 ± 0.3 eV

* * *

3 NaF + AlBr3 -> 3 NaBr + AlF3   -354 ± 7 kJ/mol
Ag2O + SrTe -> Ag2Te + SrO   -201 ± 14 kJ/mol
3 BaO + 2 AlF3 -> 3 BaF2 + Al2O3   -638 ± 20 kJ/mol